Relaxed crystal structures (calculated, machine-learned potential, ±0.03 eV/atom)

Sr5Cr3F19
Space group P1 (No. 1), 54 atoms in the conventional cell
Cell: a = 8.114 Å, b = 9.905 Å, c = 10.250 Å, α = 85.79 °, β = 73.74 °, γ = 72.47 °
Sr ×1; neighbours 10 F at 2.38–3.23 Å
Sr ×1; neighbours 8 F at 2.38–2.92 Å
Sr ×1; neighbours 7 F at 2.39–2.54 Å
Sr ×1; neighbours 10 F at 2.37–3.25 Å
Sr ×1; neighbours 9 F at 2.43–3.21 Å
Sr ×1; neighbours 9 F at 2.46–3.05 Å
Sr ×1; neighbours 10 F at 2.41–3.24 Å
Sr ×1; neighbours 9 F at 2.40–3.27 Å
Sr ×1; neighbours 9 F at 2.37–3.17 Å
Sr ×1; neighbours 8 F at 2.33–2.74 Å
Cr ×1; neighbours 6 F at 1.86–1.99 Å
Cr ×1; neighbours 6 F at 1.88–1.93 Å
Cr ×1; neighbours 6 F at 1.88–2.05 Å
Cr ×1; neighbours 6 F at 1.86–1.94 Å
Cr ×1; neighbours 6 F at 1.89–2.10 Å
Cr ×1; neighbours 6 F at 1.87–1.92 Å
F ×1; neighbours 1 Cr at 1.88 Å, 2 Sr at 2.51–2.56 Å
F ×1; neighbours 1 Cr at 1.90 Å, 2 Sr at 2.48–2.65 Å
F ×1; neighbours 1 Cr at 1.89 Å, 2 Sr at 2.40–2.47 Å
F ×1; neighbours 3 Sr at 2.38–2.46 Å
F ×1; neighbours 1 Cr at 1.88 Å, 2 Sr at 2.38–2.55 Å
F ×1; neighbours 1 Cr at 1.87 Å, 2 Sr at 2.43–2.75 Å
F ×1; neighbours 1 Cr at 1.86 Å, 2 Sr at 2.40–2.85 Å
F ×1; neighbours 1 Cr at 1.90 Å, 2 Sr at 2.44–2.46 Å
F ×1; neighbours 1 Cr at 1.89 Å, 2 Sr at 2.37–2.71 Å
F ×1; neighbours 1 Cr at 1.89 Å, 2 Sr at 2.38–2.49 Å
F ×1; neighbours 1 Cr at 1.89 Å, 2 Sr at 2.40–2.46 Å
F ×1; neighbours 1 Cr at 1.93 Å, 3 Sr at 2.54–2.68 Å
F ×1; neighbours 1 Cr at 1.90 Å, 2 Sr at 2.47–2.92 Å
F ×1; neighbours 1 Cr at 1.86 Å, 2 Sr at 2.49–2.75 Å
F ×1; neighbours 1 Cr at 1.86 Å, 2 Sr at 2.47–2.95 Å
F ×1; neighbours 1 Cr at 1.92 Å, 3 Sr at 2.62–3.05 Å
F ×1; neighbours 1 Cr at 1.89 Å, 2 Sr at 2.47–3.27 Å
F ×1; neighbours 4 Sr at 2.40–3.21 Å
F ×1; neighbours 3 Sr at 2.39–2.48 Å
F ×1; neighbours 1 Cr at 1.88 Å, 2 Sr at 2.52–2.95 Å
F ×1; neighbours 1 Cr at 1.90 Å, 2 Sr at 2.48–2.58 Å
F ×1; neighbours 1 Cr at 1.88 Å, 2 Sr at 2.39–2.49 Å
F ×1; neighbours 1 Cr at 1.90 Å, 3 Sr at 2.51–2.98 Å
F ×1; neighbours 1 Cr at 1.93 Å, 3 Sr at 2.54–2.77 Å
F ×1; neighbours 1 Cr at 1.99 Å, 3 Sr at 2.61–3.09 Å
F ×1; neighbours 1 Cr at 1.92 Å, 2 Sr at 2.39–2.79 Å
F ×1; neighbours 1 Cr at 1.92 Å, 3 Sr at 2.57–3.25 Å
F ×1; neighbours 2 Cr at 2.05–2.10 Å, 2 Sr at 2.64–3.17 Å
F ×1; neighbours 1 Cr at 1.90 Å, 2 Sr at 2.57–2.74 Å
F ×1; neighbours 1 Cr at 1.90 Å, 3 Sr at 2.56–3.00 Å
F ×1; neighbours 1 Cr at 1.88 Å, 2 Sr at 2.52–2.56 Å
F ×1; neighbours 1 Cr at 1.89 Å, 2 Sr at 2.46–2.51 Å
F ×1; neighbours 3 Sr at 2.33–2.51 Å
F ×1; neighbours 1 Cr at 1.89 Å, 3 Sr at 2.41–3.24 Å
F ×1; neighbours 2 Cr at 1.94–1.97 Å, 2 Sr at 2.61–3.23 Å
F ×1; neighbours 1 Cr at 1.92 Å, 2 Sr at 2.53–2.62 Å
F ×1; neighbours 1 Cr at 1.90 Å, 2 Sr at 2.45–2.52 Å
F ×1; neighbours 1 Cr at 1.90 Å, 2 Sr at 2.43–2.48 Å
Volume 377.0 Å³ per formula unit, formation energy −3.653 eV/atom

Na4Ca3SnP2S4O24
Space group P1 (No. 1), 114 atoms in the conventional cell
Cell: a = 8.739 Å, b = 8.791 Å, c = 23.369 Å, α = 89.77 °, β = 88.92 °, γ = 60.30 °
Na: neighbours 5 to 8 O at 2.21–3.02 Å
Ca: neighbours 6 to 8 O at 2.20–3.12 Å
Sn: neighbours 6 O at 1.97–2.09 Å
P: neighbours 4 O at 1.50–1.58 Å
S: neighbours 4 O at 1.44–1.53 Å
O: neighbours 0 to 1 S at 1.44–1.53 Å, 0 to 2 Ca at 2.20–3.12 Å, 0 to 3 Na at 2.21–3.02 Å, 0 to 1 P at 1.50–1.58 Å, 0 to 1 Sn at 1.97–2.09 Å
Volume 519.7 Å³ per formula unit, formation energy −2.348 eV/atom

TiO2
Space group P2_12_12 (No. 18), 24 atoms in the conventional cell
Cell: a = 5.925 Å, b = 9.935 Å, c = 5.134 Å
Ti ×4; neighbours 6 O at 1.85–2.07 Å, 1 Ti at 2.89 Å
Ti ×4; neighbours 6 O at 1.85–2.08 Å, 1 Ti at 2.89 Å
O ×4; neighbours 3 Ti at 1.91–2.03 Å
O ×4; neighbours 3 Ti at 1.85–2.08 Å
O ×4; neighbours 3 Ti at 1.85–2.07 Å
O ×4; neighbours 3 Ti at 1.93–2.01 Å
Volume 37.8 Å³ per formula unit, formation energy −3.091 eV/atom